# Relaxed crystal structures (computed, machine-learned potential, ±0.7 kcal/mol per atom)

### Gd3InO6
Space group Cmc2_1 (No. 36), 40 atoms in the conventional cell
Cell: a = 8.988 Å, b = 11.267 Å, c = 5.605 Å
Gd ×8 at 0.1951 0.1058 0.9675
Gd ×4 at 0.5000 0.8983 0.9163
In ×4 at 0.5000 0.6849 0.4856
O ×8 at 0.3397 0.0178 0.6913
O ×8 at 0.3361 0.7655 0.6886
O ×4 at 0.5000 0.5269 0.6777
O ×4 at 0.5000 0.7191 0.1330
Volume 141.9 Å³ per formula unit, formation energy -764 kcal/mol

### Gd3InO6
Space group R-3 (No. 148), 60 atoms in the conventional cell
Cell: a = 9.622 Å, c = 11.112 Å
Gd ×18 at 0.7742 0.7335 0.2942
In ×3 at 0.3333 0.6667 0.6667
In ×3 at 0.0000 0.0000 0.5000
O ×18 at 0.5174 0.8782 0.5701
O ×18 at 0.8135 0.9718 0.3775
Volume 148.5 Å³ per formula unit, formation energy -769 kcal/mol